Polymorphs of KAsF6 (computed, ±7 meV/atom)

1) R-3m, 109.2 Å³ per formula unit, energy above the lowest 1 meV/atom; a = 7.297 Å, c = 7.104 Å
   K (0.000, 0.000, 0.500): 12 F at 2.82–2.90 Å
   As (0.000, 0.000, 0.000): 6 F at 1.72 Å
   F (0.223, 0.777, 0.525): 1 As at 1.72 Å, 2 K at 2.82–2.90 Å

2) R-3, 107.6 Å³ per formula unit, energy above the lowest 0 meV/atom; a = 7.236 Å, c = 7.120 Å
   K (0.000, 0.000, 0.500): 12 F at 2.83–2.91 Å
   As (0.333, 0.667, 0.667): 6 F at 1.72 Å
   F (0.813, 0.261, 0.475): 1 As at 1.72 Å, 2 K at 2.83–2.91 Å


K3MAs2S8 (C2/c), M = Nd, Sm, Gd and Dy (±0.03 eV per atom)

compound,a (Å),b (Å),c (Å),β (°),volume per formula unit (Å³),M–S distance (Å),formation energy from the elements (eV per formula unit)
K3NdAs2S8,10.330,18.685,8.772,116.6,378.5,2.84,-15.35
K3SmAs2S8,10.309,18.646,8.766,116.7,376.4,2.81,-15.27
K3GdAs2S8,10.288,18.617,8.758,116.8,374.5,2.79,-15.20
K3DyAs2S8,10.268,18.569,8.748,116.8,372.1,2.76,-15.28


K2ZAs2 (Cmcm), Z = Ni, Pd and Pt (±1.2 kcal/mol per atom)

compound	a (Å)	b (Å)	c (Å)	volume per formula unit (Å³)	Z–As distance (Å)	formation energy from the elements (kcal/mol)
K2NiAs2	6.505	13.934	5.700	129.2	2.36	-57
K2PdAs2	6.419	14.304	5.929	136.1	2.50	-65
K2PtAs2	6.339	14.360	5.959	135.6	2.51	-60


Polymorphs of KAsO3 (±0.8 kcal/mol)

A) P-1, 85.9 Å³ per formula unit, energy above the lowest 0.9 kcal/mol; a = 7.514 Å, b = 7.515 Å, c = 10.244 Å, α = 85.8 °, β = 68.7 °, γ = 73.2 °
   K: 6 to 8 O at 2.63–3.24 Å
   As: 4 O at 1.63–1.77 Å
   O: 1 to 2 As at 1.63–1.77 Å, 0 to 3 K at 2.63–3.24 Å
B) Pm-3m, 51.1 Å³ per formula unit, energy above the lowest 51.3 kcal/mol; a = 3.710 Å
   K: 12 O at 2.62 Å
   As: 6 O at 1.86 Å
   O: 2 As at 1.86 Å, 4 K at 2.62 Å
C) P2_1/c, 85.4 Å³ per formula unit, energy above the lowest 0.7 kcal/mol; a = 8.885 Å, b = 19.006 Å, c = 12.140 Å, β = 90.2 °
   K: 6 to 8 O at 2.58–3.49 Å
   As: 4 O at 1.63–1.78 Å
   O: 1 to 2 As at 1.63–1.78 Å, 1 to 3 K at 2.58–3.49 Å
D) P2_12_12_1, 85.9 Å³ per formula unit, energy above the lowest 1.5 kcal/mol; a = 4.548 Å, b = 5.892 Å, c = 12.818 Å
   K: 8 O at 2.70–3.42 Å
   As: 4 O at 1.63–1.76 Å
   O: 1 to 2 As at 1.63–1.76 Å, 2 to 3 K at 2.70–3.42 Å
E) Pbcn, 78.3 Å³ per formula unit, energy above the lowest 0.0 kcal/mol; a = 11.305 Å, b = 11.393 Å, c = 4.865 Å
   K: 8 O at 2.73–3.06 Å
   As: 4 O at 1.63–1.77 Å
   O: 1 to 2 As at 1.63–1.77 Å, 1 to 4 K at 2.73–3.06 Å


Polymorphs of KCaAsO12 (±10 kJ/mol)

a) P1, 267.9 Å³ per formula unit, relative energy 0.0 kJ/mol
   K: 8 O at 2.68–3.47 Å
   Ca: 6 O at 2.19–2.95 Å
   As: 4 O at 1.68–1.70 Å
   O: 0 to 1 As at 1.68–1.70 Å, 0 to 1 Ca at 2.19–2.95 Å, 0 to 2 K at 2.68–3.47 Å, 0 to 1 O at 1.20 Å
b) P1, 257.0 Å³ per formula unit, relative energy 191.1 kJ/mol
   K: 8 O at 2.71–3.37 Å
   Ca: 6 O at 2.24–2.76 Å
   As: 4 O at 1.64–1.75 Å
   O: 0 to 1 O at 1.20–1.51 Å, 0 to 1 Ca at 2.24–2.76 Å, 0 to 2 K at 2.71–3.37 Å, 0 to 1 As at 1.64–1.75 Å


Crystal structures (±5 kJ/mol per atom)

### KAsO3
Space group Pbcn (No. 60), 40 atoms in the conventional cell
Cell: a = 11.305 Å, b = 11.393 Å, c = 4.865 Å
K ×4 at 0.0000 0.8097 0.2500; neighbours 8 O at 2.74–3.06 Å
K ×4 at 0.0000 0.6094 0.7500; neighbours 8 O at 2.73–2.83 Å
As ×8 at 0.2300 0.9112 0.7191; neighbours 4 O at 1.63–1.77 Å
O ×8 at 0.3737 0.9000 0.7473; neighbours 1 As at 1.63 Å, 4 K at 2.78–2.83 Å
O ×8 at 0.1392 0.8047 0.7902; neighbours 1 As at 1.63 Å, 3 K at 2.73–3.06 Å
O ×8 at 0.1861 0.9586 0.3901; neighbours 2 As at 1.76 Å, 1 K at 2.79 Å
Volume 78.3 Å³ per formula unit, formation energy -865 kJ/mol

### Sc2AgCd
Space group Fm-3m (No. 225), 16 atoms in the conventional cell
Cell: a = 6.904 Å
Sc ×8 at 0.7500 0.7500 0.2500; neighbours 4 Ag at 2.99 Å, 4 Cd at 2.99 Å, 6 Sc at 3.45 Å
Cd ×4 at 0.0000 0.0000 0.0000; neighbours 8 Sc at 2.99 Å, 6 Ag at 3.45 Å
Ag ×4 at 0.5000 0.5000 0.5000; neighbours 8 Sc at 2.99 Å, 6 Cd at 3.45 Å
Volume 82.3 Å³ per formula unit, formation energy -102 kJ/mol
Same arrangement of atoms: Pd2AgZn, Zr2OsPd, LiMnPt2, MnRh2Tl

### Tl4CaNi4O12
Space group P1 (No. 1), 21 atoms in the conventional cell
Cell: a = 5.246 Å, b = 5.477 Å, c = 8.774 Å, α = 83.14 °, β = 85.09 °, γ = 86.73 °
Ca ×1 at 0.9097 0.8850 0.0871; neighbours 6 O at 2.22–2.41 Å
Tl ×1 at 0.5257 0.4687 0.7535; neighbours 7 O at 2.09–3.10 Å
Tl ×1 at 0.0133 0.1497 0.3279; neighbours 6 O at 2.19–2.51 Å
Tl ×1 at 0.4728 0.6019 0.2672; neighbours 5 O at 2.15–2.35 Å
Tl ×1 at 0.9714 0.9580 0.7267; neighbours 7 O at 2.13–2.87 Å
Ni ×1 at 0.4541 0.9577 0.9549; neighbours 5 O at 1.86–2.02 Å
Ni ×1 at 0.5051 0.0144 0.5104; neighbours 6 O at 2.01–2.24 Å
Ni ×1 at 0.0236 0.5350 0.5297; neighbours 5 O at 1.85–2.03 Å
Ni ×1 at 0.9867 0.4331 0.9707; neighbours 6 O at 1.97–2.32 Å
O ×1 at 0.7396 0.7299 0.5862; neighbours 2 Ni at 1.85–2.01 Å, 2 Tl at 2.20–2.31 Å
O ×1 at 0.7275 0.7276 0.9010; neighbours 2 Ni at 1.92–2.12 Å, 2 Tl at 2.23–2.38 Å, 1 Ca at 2.24 Å
O ×1 at 0.2124 0.8113 0.4432; neighbours 2 Ni at 1.90–2.11 Å, 3 Tl at 2.25–2.87 Å
O ×1 at 0.8113 0.2554 0.5612; neighbours 2 Ni at 1.92–2.24 Å, 3 Tl at 2.23–2.51 Å
O ×1 at 0.7252 0.1984 0.9061; neighbours 2 Ni at 1.98–2.09 Å, 2 Tl at 2.16–2.41 Å, 1 Ca at 2.41 Å
O ×1 at 0.3636 0.0314 0.7346; neighbours 2 Ni at 2.02–2.05 Å, 2 Tl at 2.13–2.62 Å
O ×1 at 0.2843 0.6829 0.0468; neighbours 2 Ni at 1.86–2.32 Å, 1 Ca at 2.22 Å, 2 Tl at 2.23–3.10 Å
O ×1 at 0.6576 0.9731 0.2947; neighbours 1 Ni at 2.02 Å, 2 Tl at 2.21–2.35 Å, 1 Ca at 2.24 Å
O ×1 at 0.8554 0.4788 0.1951; neighbours 1 Ni at 2.07 Å, 2 Tl at 2.15–2.19 Å, 1 Ca at 2.33 Å
O ×1 at 0.2121 0.1610 0.0564; neighbours 2 Ni at 1.88–1.97 Å, 1 Ca at 2.23 Å, 1 Tl at 2.51 Å
O ×1 at 0.1299 0.5285 0.7472; neighbours 2 Ni at 2.03–2.06 Å, 2 Tl at 2.09–2.44 Å
O ×1 at 0.2936 0.3349 0.4411; neighbours 2 Ni at 1.91–2.08 Å, 2 Tl at 2.17–2.20 Å
Volume 249.1 Å³ per formula unit, formation energy -2077 kJ/mol

### LiPr2Ir
Space group Fm-3m (No. 225), 16 atoms in the conventional cell
Cell: a = 7.119 Å
Li ×4 at 0.5000 0.0000 0.0000; neighbours 8 Pr at 3.08 Å
Pr ×8 at 0.2500 0.2500 0.7500; neighbours 4 Li at 3.08 Å, 4 Ir at 3.08 Å, 18 Pr at 3.56–5.03 Å
Ir ×4 at 0.0000 0.0000 0.0000; neighbours 8 Pr at 3.08 Å
Volume 90.2 Å³ per formula unit, formation energy -144 kJ/mol


Polymorphs of LaNiAs (±0.5 kcal/mol)

a) P6_3/mmc, 61.0 Å³ per formula unit, energy above the lowest 0.0 kcal/mol
   La: 6 Ni at 3.13 Å, 6 As at 3.16 Å, 8 La at 4.07–4.16 Å
   La: 6 As at 3.14 Å, 6 Ni at 3.16 Å, 8 La at 4.07–4.16 Å
   Ni: 3 As at 2.40 Å, 6 La at 3.13–3.16 Å
   As: 3 Ni at 2.40 Å, 6 La at 3.14–3.16 Å
b) P-6m2, 61.1 Å³ per formula unit, energy above the lowest 0.4 kcal/mol
   La: 6 As at 3.15 Å, 6 Ni at 3.15 Å, 8 La at 4.09–4.15 Å
   Ni: 3 As at 2.40 Å, 6 La at 3.15 Å
   As: 3 Ni at 2.40 Å, 6 La at 3.15 Å


Polymorphs of LaAsO4 (±0.9 kcal/mol)

A) I4_1/amd, 88.6 Å³ per formula unit, energy above the lowest 3.2 kcal/mol; a = 7.363 Å, c = 6.536 Å; origin choice 2
   La (0.000, 0.250, 0.875): 8 O at 2.45–2.56 Å
   As (0.000, 0.250, 0.375): 4 O at 1.68 Å
   O (0.500, 0.927, 0.711): 1 As at 1.68 Å, 2 La at 2.45–2.56 Å

B) P2_1/c, 82.0 Å³ per formula unit, energy above the lowest 0.0 kcal/mol; a = 6.735 Å, b = 7.198 Å, c = 8.392 Å, β = 126.3 °
   La (0.681, 0.655, 0.281): 10 O at 2.48–3.33 Å
   As (0.190, 0.663, 0.304): 4 O at 1.67–1.69 Å
   O (0.159, 0.609, 0.483): 1 As at 1.68 Å, 3 La at 2.48–3.33 Å
   O (0.394, 0.840, 0.390): 1 As at 1.69 Å, 3 La at 2.57–2.90 Å
   O (0.898, 0.785, 0.619): 1 As at 1.67 Å, 2 La at 2.48–2.55 Å
   O (0.320, 0.002, 0.752): 1 As at 1.68 Å, 2 La at 2.49–2.56 Å

C) I4_1/a, 78.7 Å³ per formula unit, energy above the lowest 0.8 kcal/mol; a = 5.162 Å, c = 11.809 Å; origin choice 2
   La (0.000, 0.250, 0.625): 8 O at 2.50–2.52 Å
   As (0.500, 0.750, 0.625): 4 O at 1.69 Å
   O (0.744, 0.879, 0.548): 1 As at 1.69 Å, 2 La at 2.50–2.52 Å